Crystal structures of PmS2 (calculated, ±0.5 kcal/mol)

1) Amm2, 67.8 Å³ per formula unit, energy above the lowest 3.6 kcal/mol
   Pm: 8 S at 2.74–2.96 Å
   Pm: 8 S at 2.74–3.11 Å
   S: 4 Pm at 2.74–2.76 Å
   S: 1 S at 2.11 Å, 4 Pm at 2.96–3.11 Å
   S: 4 Pm at 2.74–2.76 Å
2) P2_1/c, 62.7 Å³ per formula unit, energy above the lowest 0.0 kcal/mol
   Pm: 9 S at 2.80–3.10 Å
   S: 1 S at 2.13 Å, 4 Pm at 2.81–3.10 Å
   S: 5 Pm at 2.80–3.06 Å
3) P4/nmm, 61.2 Å³ per formula unit, energy above the lowest 6.5 kcal/mol
   Pm: 9 S at 2.86–2.94 Å
   S: 4 Pm at 2.94 Å
   S: 5 Pm at 2.86–2.88 Å

* * *

Crystal structures of PmSe2 (±1.9 kJ/mol)

1) P4/nmm, 70.0 Å³ per formula unit, relative energy 7.5 kJ/mol; a = 4.092 Å, c = 8.367 Å; origin choice 2
   Pm (0.250, 0.250, 0.725): 9 Se at 2.99–3.08 Å
   Se (0.250, 0.750, 0.000): 4 Pm at 3.08 Å
   Se (0.250, 0.250, 0.367): 5 Pm at 2.99 Å
2) P2_1/c, 71.0 Å³ per formula unit, relative energy 0.0 kJ/mol; a = 8.329 Å, b = 4.127 Å, c = 8.266 Å, β = 90.1 °
   Pm (0.225, 0.723, 0.873): 9 Se at 2.94–3.18 Å
   Se (0.502, 0.815, 0.118): 1 Se at 2.48 Å, 4 Pm at 2.97–3.18 Å
   Se (0.133, 0.244, 0.625): 5 Pm at 2.94–3.13 Å

* * *

Crystal structures of PmSm3 (±0.6 kcal/mol)

1) I4/mmm, 128.0 Å³ per formula unit, relative energy 0.5 kcal/mol; a = 5.040 Å, c = 10.076 Å
   Pm (0.500, 0.500, 0.500): 12 Sm at 3.56 Å
   Sm (0.500, 0.000, 0.750): 4 Pm at 3.56 Å, 8 Sm at 3.56 Å
   Sm (0.000, 0.000, 0.500): 8 Sm at 3.56 Å, 4 Pm at 3.56 Å
2) Pm-3m, 128.3 Å³ per formula unit, relative energy 0.5 kcal/mol; a = 5.044 Å
   Pm (0.000, 0.000, 0.000): 12 Sm at 3.57 Å
   Sm (0.000, 0.500, 0.500): 8 Sm at 3.57 Å, 4 Pm at 3.57 Å
3) P6_3/mmc, 129.8 Å³ per formula unit, relative energy 0.0 kcal/mol; a = 7.199 Å, c = 5.784 Å
   Pm (0.333, 0.667, 0.750): 12 Sm at 3.56–3.60 Å
   Sm (0.167, 0.334, 0.250): 4 Pm at 3.56–3.60 Å, 8 Sm at 3.56–3.60 Å

* * *

Crystal structures of PmY3 (±3 kJ/mol)

A) P6_3/mmc, 132.4 Å³ per formula unit, relative energy 0.0 kJ/mol
   Pm: 12 Y at 3.56–3.65 Å
   Y: 8 Y at 3.56–3.66 Å, 4 Pm at 3.56–3.65 Å

B) I4/mmm, 130.7 Å³ per formula unit, relative energy 10.8 kJ/mol
   Pm: 12 Y at 3.59 Å
   Y: 4 Pm at 3.59 Å, 8 Y at 3.59 Å
   Y: 8 Y at 3.59 Å, 4 Pm at 3.59 Å